## Lowest-energy products of mixtures of solids, 0 K (computed, from a machine-learned potential)

2 MnO + K2O -> K2Mn2O3   -72 ± 11 kJ/mol
3 UO3 + 2 Ga -> Ga2O3 + 3 UO2   -641 ± 30 kJ/mol
FeF3 + 3 TlF -> Tl3FeF6   -28 ± 7 kJ/mol
2 PBr5 + 5 Eu -> 2 P + 5 EuBr2   -3115 ± 30 kJ/mol
Sm2S3 + Tc: no products of lower energy found
MgBr2 + Hg: no products of lower energy found


Au2O3 + Tc2O7: no products of lower energy found
CaF2 + Zr: no products of lower energy found
PbCl2 + Au: no products of lower energy found
YI3 + Be: no products of lower energy found
RuS2 + Ac2S3: no products of lower energy found
NdCl3 + Al: no products of lower energy found
TcF4 + 2 Mn = Tc + 2 MnF2   -7.76 ± 0.14 eV
SnO2 + 4 Li = Sn + 2 Li2O   -6.46 ± 0.14 eV
TlF3 + ScF3: no products of lower energy found
NdF3 + La = Nd + LaF3   -0.26 ± 0.1 eV